Isostructural PuG, G = P, As and Sb, Fm-3m (No. 225) (calculated, from a machine-learned potential, ±0.07 eV/atom)

PuP: a 5.658 Å; volume per formula unit 45.3 Å³; formation energy -1.542 eV/atom. PuAs: a 5.840 Å; volume per formula unit 49.8 Å³; formation energy -1.451 eV/atom. PuSb: a 6.225 Å; volume per formula unit 60.3 Å³; formation energy -1.024 eV/atom.

Isostructural PuE2, E = Cl, Br and I, P4_2/mnm (No. 136) (±0.04 eV per atom)

compound  a (Å)  c (Å)  volume per formula unit (Å³)  E–Pu distance (Å)  formation energy from the elements (eV per formula unit)
PuCl2     7.031  3.653  90.3                          2.80               -6.31
PuBr2     7.350  3.852  104.0                         2.94               -5.12
PuI2      7.788  4.186  126.9                         3.14               -3.81

Relaxed crystal structures (±1.2 kcal/mol per atom)

BaPuO3
Space group Pm-3m (No. 221), 5 atoms in the conventional cell
Cell: a = 4.384 Å
Ba ×1 at 0.5000 0.5000 0.5000
Pu ×1 at 0.0000 0.0000 0.0000
O ×3 at 0.5000 0.0000 0.0000
Volume 84.3 Å³ per formula unit, formation energy -390 kcal/mol
Same arrangement of atoms: HoSbO3, Ca3SbN, BaBiO3, RbZnO3

---

Sr3Os2H5O8
Space group P-1 (No. 2), 36 atoms in the conventional cell
Cell: a = 5.616 Å, b = 9.955 Å, c = 10.087 Å, α = 63.44 °, β = 76.11 °, γ = 79.46 °
Sr ×2 at 0.3753 0.2224 0.3523
Sr ×2 at 0.8407 0.3358 0.6765
Sr ×2 at 0.8501 0.8552 0.9525
H ×2 at 0.3184 0.9537 0.3471
H ×2 at 0.3785 0.2309 0.6126
H ×2 at 0.6601 0.4346 0.1628
H ×2 at 0.8397 0.4176 0.9529
H ×2 at 0.2906 0.7213 0.5787
Os ×2 at 0.3868 0.0527 0.7485
Os ×2 at 0.1620 0.5790 0.7178
O ×2 at 0.9558 0.3871 0.8816
O ×2 at 0.5227 0.1306 0.8392
O ×2 at 0.9296 0.6016 0.5850
O ×2 at 0.6087 0.5433 0.3291
O ×2 at 0.0605 0.0938 0.8404
O ×2 at 0.9698 0.7060 0.7878
O ×2 at 0.3047 0.0133 0.6093
O ×2 at 0.5473 0.1552 0.1302
Volume 243.9 Å³ per formula unit, formation energy -567 kcal/mol

---

HgNBr
Space group Cm (No. 8), 6 atoms in the conventional cell
Cell: a = 6.421 Å, b = 3.973 Å, c = 5.108 Å, β = 110.73 °
Hg ×2 at 0.9762 0.0000 0.0220
Br ×2 at 0.4782 0.0000 0.5315
N ×2 at 0.5853 0.0000 0.9465
Volume 60.9 Å³ per formula unit, formation energy 62 kcal/mol

---

Na3Zn2W3O12
Space group C2/c (No. 15), 80 atoms in the conventional cell
Cell: a = 11.980 Å, b = 13.454 Å, c = 7.142 Å, β = 113.66 °
Na ×4 at 0.5000 0.7321 0.7500
Na ×4 at 0.0000 0.0000 0.5000
Na ×4 at 0.5000 0.0295 0.7500
Zn ×8 at 0.2906 0.8448 0.8742
W ×4 at 0.5000 0.2792 0.7500
W ×8 at 0.7264 0.1125 0.6225
O ×8 at 0.7228 0.1810 0.8368
O ×8 at 0.3275 0.8253 0.6181
O ×8 at 0.8792 0.0836 0.6878
O ×8 at 0.6102 0.3671 0.7262
O ×8 at 0.5295 0.1910 0.9649
O ×8 at 0.3514 0.9961 0.9046
Volume 263.6 Å³ per formula unit, formation energy -961 kcal/mol